Crystal structures (calculated, ±5 kJ/mol per atom)

NaScZrO4
Space group Pmc2_1 (No. 26), 28 atoms in the conventional cell
Cell: a = 3.181 Å, b = 11.200 Å, c = 9.481 Å
Na ×2 at 0.5000 0.6072 0.2544; neighbours 8 O at 2.48–2.78 Å
Na ×2 at 0.0000 0.8970 0.7439; neighbours 8 O at 2.48–2.75 Å
Zr ×2 at 0.0000 0.1385 0.5687; neighbours 6 O at 2.07–2.12 Å
Zr ×2 at 0.0000 0.6433 0.5791; neighbours 6 O at 2.08–2.13 Å
Sc ×2 at 0.5000 0.3626 0.4292; neighbours 6 O at 2.11–2.13 Å
Sc ×2 at 0.5000 0.8584 0.4227; neighbours 6 O at 2.09–2.14 Å
O ×2 at 0.5000 0.9048 0.2060; neighbours 2 Zr at 2.11 Å, 1 Sc at 2.12 Å, 2 Na at 2.75 Å
O ×2 at 0.0000 0.5944 0.7908; neighbours 1 Zr at 2.08 Å, 2 Sc at 2.12 Å, 2 Na at 2.78 Å
O ×2 at 0.5000 0.2355 0.1192; neighbours 2 Zr at 2.13 Å, 1 Sc at 2.14 Å, 2 Na at 2.48 Å
O ×2 at 0.0000 0.2647 0.8867; neighbours 1 Zr at 2.10 Å, 2 Sc at 2.13 Å, 2 Na at 2.48 Å
O ×2 at 0.5000 0.1741 0.4269; neighbours 1 Sc at 2.11 Å, 2 Zr at 2.12 Å, 2 Na at 2.48 Å
O ×2 at 0.0000 0.3229 0.5716; neighbours 1 Zr at 2.07 Å, 2 Sc at 2.13 Å, 2 Na at 2.48 Å
O ×2 at 0.5000 0.4649 0.0181; neighbours 2 Zr at 2.08 Å, 1 Sc at 2.11 Å, 2 Na at 2.63–2.75 Å
O ×2 at 0.0000 0.0320 0.9826; neighbours 1 Zr at 2.08 Å, 2 Sc at 2.09 Å, 2 Na at 2.60–2.72 Å
Volume 84.4 Å³ per formula unit, formation energy -2332 kJ/mol

---

YbPtP
Space group P-6m2 (No. 187), 3 atoms in the conventional cell
Cell: a = 4.065 Å, c = 3.868 Å
Yb ×1 at 0.3333 0.6667 0.0000; neighbours 6 P at 3.04 Å, 6 Pt at 3.04 Å, 8 Yb at 3.87–4.07 Å
P ×1 at 0.0000 0.0000 0.5000; neighbours 3 Pt at 2.35 Å, 6 Yb at 3.04 Å
Pt ×1 at 0.6667 0.3333 0.5000; neighbours 3 P at 2.35 Å, 6 Yb at 3.04 Å
Volume 55.4 Å³ per formula unit, formation energy -336 kJ/mol

---

La4C2I5
Space group C2/m (No. 12), 22 atoms in the conventional cell
Cell: a = 20.059 Å, b = 4.070 Å, c = 8.850 Å, β = 104.06 °
La ×4 at 0.4993 0.0000 0.3060; neighbours 4 C at 2.75 Å, 4 I at 3.28–3.39 Å
La ×4 at 0.3447 0.5000 0.4127; neighbours 1 C at 2.32 Å, 5 I at 3.19–3.47 Å
C ×4 at 0.4641 0.5000 0.4807; neighbours 1 C at 1.40 Å, 5 La at 2.32–2.75 Å
I ×4 at 0.3353 0.0000 0.1312; neighbours 3 La at 3.19–3.28 Å
I ×2 at 0.0000 0.0000 0.0000; neighbours 4 La at 3.39 Å
I ×4 at 0.1666 0.5000 0.3088; neighbours 4 La at 3.25–3.47 Å
Volume 350.4 Å³ per formula unit, formation energy -1425 kJ/mol

---

C2H12F6N2Si
Space group C2/c (No. 15), 92 atoms in the conventional cell
Cell: a = 9.494 Å, b = 9.541 Å, c = 9.335 Å, β = 99.57 °
Si ×4 at 0.5000 0.2951 0.2500; neighbours 6 F at 1.68–1.69 Å
H ×8 at 0.2900 0.8928 0.6456; neighbours 1 N at 1.02 Å
H ×8 at 0.1705 0.0173 0.6520; neighbours 1 N at 1.02 Å
H ×8 at 0.1460 0.9016 0.5192; neighbours 1 N at 1.03 Å
H ×8 at 0.3559 0.9896 0.4287; neighbours 1 C at 1.08 Å
H ×8 at 0.2245 0.1222 0.4320; neighbours 1 C at 1.08 Å
H ×8 at 0.3768 0.1152 0.5709; neighbours 1 C at 1.08 Å
C ×8 at 0.3005 0.0536 0.4975; neighbours 3 H at 1.08 Å, 1 N at 1.48 Å
N ×8 at 0.2220 0.9606 0.5838; neighbours 3 H at 1.02 Å, 1 C at 1.48 Å
F ×4 at 0.5000 0.4727 0.2500; neighbours 1 Si at 1.69 Å
F ×4 at 0.5000 0.1192 0.2500; neighbours 1 Si at 1.68 Å
F ×8 at 0.5065 0.2970 0.4317; neighbours 1 Si at 1.69 Å
F ×8 at 0.6803 0.2969 0.2743; neighbours 1 Si at 1.69 Å
Volume 208.4 Å³ per formula unit, formation energy -2865 kJ/mol